Relaxed crystal structure (calculated, ±3 kJ/mol per atom)

Li3Ti3P4O16
Space group C2/c (No. 15), 104 atoms in the conventional cell
Cell: a = 19.570 Å, b = 6.360 Å, c = 10.659 Å, β = 91.75 °
Li ×8 at 0.0600 0.1047 0.0408
Li ×4 at 0.5000 0.0121 0.2500
Ti ×8 at 0.1557 0.4874 0.2422
Ti ×4 at 0.2500 0.2500 0.5000
P ×8 at 0.0827 0.6523 0.9928
P ×8 at 0.2013 0.9872 0.2494
O ×8 at 0.0272 0.8137 0.0053
O ×8 at 0.0774 0.4673 0.3663
O ×8 at 0.0816 0.4937 0.1035
O ×8 at 0.1514 0.7702 0.9978
O ×8 at 0.1577 0.7946 0.2710
O ×8 at 0.1559 0.1742 0.2165
O ×8 at 0.2476 0.5232 0.1382
O ×8 at 0.2455 0.4568 0.3546
Volume 331.5 Å³ per formula unit, formation energy -6944 kJ/mol